# Relaxed crystal structures (calculated, ±0.03 eV/atom)

Mn7V5O16
Space group P-1 (No. 2), 56 atoms in the conventional cell
Cell: a = 6.084 Å, b = 10.412 Å, c = 10.481 Å, α = 80.42 °, β = 89.02 °, γ = 73.09 °
Mn ×2 at 0.1580 0.6882 0.7154; neighbours 4 O at 2.02–2.05 Å
Mn ×2 at 0.6529 0.6871 0.2155; neighbours 4 O at 2.01–2.07 Å
Mn ×1 at 0.0000 0.5000 0.0000; neighbours 6 O at 2.09–2.17 Å
Mn ×2 at 0.4022 0.1915 0.4672; neighbours 4 O at 2.03–2.06 Å
Mn ×1 at 0.5000 0.5000 0.0000; neighbours 6 O at 2.09–2.20 Å
Mn ×1 at 0.5000 0.5000 0.5000; neighbours 6 O at 2.12–2.15 Å
Mn ×2 at 0.9030 0.1854 0.9703; neighbours 4 O at 2.02–2.04 Å
Mn ×1 at 0.0000 0.0000 0.5000; neighbours 6 O at 2.13–2.20 Å
Mn ×2 at 0.2505 0.0014 0.7514; neighbours 6 O at 2.11–2.15 Å
V ×2 at 0.6299 0.7517 0.8729; neighbours 6 O at 1.96–2.07 Å
V ×2 at 0.2450 0.5004 0.2469; neighbours 6 O at 1.82–2.03 Å
V ×2 at 0.1230 0.7493 0.3730; neighbours 6 O at 1.85–2.02 Å
V ×1 at 0.0000 0.5000 0.5000; neighbours 6 O at 1.99–2.06 Å
V ×1 at 0.5000 0.0000 0.0000; neighbours 6 O at 1.99–2.05 Å
V ×2 at 0.7511 0.0014 0.7512; neighbours 6 O at 1.86–2.01 Å
O ×2 at 0.4730 0.6234 0.8061; neighbours 2 V at 1.96–2.06 Å, 2 Mn at 2.03–2.20 Å
O ×2 at 0.6844 0.6299 0.0409; neighbours 1 V at 1.96 Å, 3 Mn at 2.01–2.09 Å
O ×2 at 0.9074 0.6239 0.8101; neighbours 2 V at 1.97–2.00 Å, 2 Mn at 2.02–2.17 Å
O ×2 at 0.9627 0.6207 0.3196; neighbours 3 V at 2.02–2.06 Å, 1 Mn at 2.07 Å
O ×2 at 0.1924 0.6085 0.0881; neighbours 1 V at 1.82 Å, 3 Mn at 2.04–2.17 Å
O ×2 at 0.2859 0.3981 0.4236; neighbours 2 V at 1.96–1.99 Å, 2 Mn at 2.03–2.14 Å
O ×2 at 0.1726 0.6249 0.5418; neighbours 2 V at 1.98 Å, 2 Mn at 2.03–2.12 Å
O ×2 at 0.4221 0.1187 0.2980; neighbours 2 V at 1.99–2.02 Å, 2 Mn at 2.03–2.13 Å
O ×2 at 0.3960 0.6259 0.3147; neighbours 2 V at 1.94–2.02 Å, 2 Mn at 2.06–2.15 Å
O ×2 at 0.6983 0.1303 0.5815; neighbours 2 V at 2.00 Å, 2 Mn at 2.06–2.20 Å
O ×2 at 0.9752 0.1045 0.3061; neighbours 1 V at 1.86 Å, 3 Mn at 2.05–2.14 Å
O ×2 at 0.9177 0.1266 0.7954; neighbours 2 V at 1.98 Å, 2 Mn at 2.02–2.15 Å
O ×2 at 0.1460 0.1394 0.5728; neighbours 1 V at 1.85 Å, 3 Mn at 2.05–2.15 Å
O ×2 at 0.2088 0.1147 0.0735; neighbours 3 V at 2.00–2.07 Å, 1 Mn at 2.04 Å
O ×2 at 0.3484 0.8777 0.9341; neighbours 2 V at 1.99 Å, 2 Mn at 2.02–2.11 Å
O ×2 at 0.4705 0.1055 0.8180; neighbours 2 V at 1.93–2.02 Å, 2 Mn at 2.04–2.14 Å
Volume 313.0 Å³ per formula unit, formation energy −2.318 eV/atom

Mn5V4O12
Space group C2/c (No. 15), 84 atoms in the conventional cell
Cell: a = 8.592 Å, b = 8.535 Å, c = 13.417 Å, β = 107.79 °
Mn ×8 at 0.6680 0.6212 0.5826; neighbours 4 O at 2.01–2.04 Å
Mn ×4 at 0.0000 0.6253 0.2500; neighbours 4 O at 2.04 Å
Mn ×8 at 0.3310 0.5040 0.1668; neighbours 6 O at 2.12–2.17 Å
V ×4 at 0.0000 0.5000 0.5000; neighbours 6 O at 1.98–2.05 Å
V ×8 at 0.0814 0.2514 0.1651; neighbours 6 O at 1.85–2.01 Å
V ×4 at 0.7500 0.2500 0.5000; neighbours 6 O at 1.99–2.07 Å
O ×8 at 0.1904 0.7546 0.3426; neighbours 2 V at 1.99–2.02 Å, 2 Mn at 2.05–2.14 Å
O ×8 at 0.0131 0.2603 0.0081; neighbours 3 V at 2.01–2.07 Å, 1 Mn at 2.04 Å
O ×8 at 0.8562 0.7436 0.6805; neighbours 2 V at 1.98–2.01 Å, 2 Mn at 2.03–2.17 Å
O ×8 at 0.9202 0.4780 0.3436; neighbours 2 V at 1.94–2.01 Å, 2 Mn at 2.04–2.13 Å
O ×8 at 0.2311 0.4821 0.0022; neighbours 2 V at 1.98 Å, 2 Mn at 2.01–2.12 Å
O ×8 at 0.5770 0.4651 0.6661; neighbours 1 V at 1.85 Å, 3 Mn at 2.04–2.15 Å
Volume 234.2 Å³ per formula unit, formation energy −2.337 eV/atom

Mn5VO8
Space group P-1 (No. 2), 28 atoms in the conventional cell
Cell: a = 5.401 Å, b = 6.175 Å, c = 10.199 Å, α = 107.03 °, β = 99.52 °, γ = 90.40 °
Mn ×2 at 0.7577 0.6355 0.2663; neighbours 6 O at 2.13–2.34 Å
Mn ×2 at 0.5041 0.2493 0.0031; neighbours 6 O at 2.16–2.26 Å
Mn ×2 at 0.2516 0.3786 0.2637; neighbours 6 O at 2.12–2.22 Å
Mn ×2 at 0.2558 0.8908 0.2637; neighbours 6 O at 2.13–2.24 Å
Mn ×1 at 0.0000 0.0000 0.0000; neighbours 6 O at 1.90–2.28 Å
Mn ×1 at 0.0000 0.5000 0.0000; neighbours 6 O at 1.91–2.30 Å
V ×2 at 0.8027 0.2138 0.4284; neighbours 4 O at 1.70–1.78 Å
O ×2 at 0.6358 0.9584 0.3697; neighbours 1 V at 1.70 Å, 2 Mn at 2.13 Å
O ×2 at 0.6334 0.4098 0.3706; neighbours 1 V at 1.70 Å, 2 Mn at 2.15 Å
O ×2 at 0.8995 0.7919 0.1075; neighbours 5 Mn at 1.95–2.34 Å
O ×2 at 0.8895 0.3486 0.1206; neighbours 5 Mn at 1.91–2.28 Å
O ×2 at 0.6092 0.4277 0.8615; neighbours 6 Mn at 2.15–2.30 Å
O ×2 at 0.6741 0.9432 0.8880; neighbours 5 Mn at 1.90–2.22 Å
O ×2 at 0.0834 0.1863 0.3707; neighbours 1 V at 1.71 Å, 2 Mn at 2.12–2.14 Å
O ×2 at 0.1335 0.6963 0.3863; neighbours 1 V at 1.78 Å, 3 Mn at 2.14–2.16 Å
Volume 160.1 Å³ per formula unit, formation energy −2.201 eV/atom

Mn4V4O13
Space group P-1 (No. 2), 84 atoms in the conventional cell
Cell: a = 6.911 Å, b = 7.735 Å, c = 20.660 Å, α = 92.33 °, β = 99.34 °, γ = 95.43 °
Mn ×2 at 0.8724 0.6362 0.9543; neighbours 6 O at 2.11–2.30 Å
Mn ×2 at 0.7298 0.7444 0.2012; neighbours 6 O at 2.09–2.44 Å
Mn ×2 at 0.6202 0.8828 0.4574; neighbours 6 O at 2.11–2.36 Å
Mn ×2 at 0.4831 0.0253 0.7007; neighbours 6 O at 2.07–2.38 Å
Mn ×2 at 0.3710 0.1353 0.9595; neighbours 6 O at 2.10–2.21 Å
Mn ×2 at 0.2416 0.2748 0.2006; neighbours 6 O at 2.06–2.49 Å
Mn ×2 at 0.0238 0.5048 0.2984; neighbours 6 O at 2.09–2.29 Å
Mn ×2 at 0.8770 0.6083 0.5453; neighbours 6 O at 2.08–2.19 Å
V ×2 at 0.9095 0.1867 0.5694; neighbours 4 O at 1.70–1.72 Å
V ×2 at 0.7839 0.3031 0.8254; neighbours 3 O at 1.70 Å, 1 V at 2.82 Å
V ×2 at 0.6565 0.4476 0.0723; neighbours 4 O at 1.71 Å
V ×2 at 0.5390 0.5535 0.3253; neighbours 3 O at 1.70 Å, 1 V at 2.80 Å
V ×2 at 0.4003 0.6848 0.5770; neighbours 3 O at 1.69 Å, 1 V at 2.80 Å
V ×2 at 0.2721 0.8432 0.8092; neighbours 5 O at 1.66–1.99 Å
V ×2 at 0.9764 0.9028 0.6912; neighbours 5 O at 1.67–1.99 Å
V ×2 at 0.1518 0.9330 0.0750; neighbours 3 O at 1.70 Å, 1 V at 2.82 Å
O ×2 at 0.0872 0.1936 0.5201; neighbours 1 V at 1.72 Å, 2 Mn at 2.11–2.14 Å
O ×2 at 0.7775 0.5038 0.8618; neighbours 1 V at 1.70 Å, 2 Mn at 2.11–2.19 Å
O ×2 at 0.9721 0.2996 0.7816; neighbours 1 V at 1.70 Å, 2 Mn at 2.09–2.29 Å
O ×2 at 0.9948 0.9269 0.3661; neighbours 2 V at 1.70–1.82 Å
O ×2 at 0.5648 0.6606 0.9648; neighbours 1 V at 1.72 Å, 2 Mn at 2.14–2.20 Å
O ×2 at 0.6328 0.6529 0.1034; neighbours 1 V at 1.72 Å, 2 Mn at 2.10–2.13 Å
O ×2 at 0.8375 0.4432 0.0248; neighbours 1 V at 1.71 Å, 2 Mn at 2.13–2.15 Å
O ×2 at 0.6833 0.0883 0.5313; neighbours 1 V at 1.72 Å, 2 Mn at 2.12–2.18 Å
O ×2 at 0.4665 0.2487 0.6360; neighbours 1 V at 1.70 Å, 2 Mn at 2.11–2.23 Å
O ×2 at 0.5625 0.2118 0.7838; neighbours 1 V at 1.70 Å, 2 Mn at 2.15 Å
O ×2 at 0.7442 0.3466 0.1413; neighbours 2 V at 1.71–1.83 Å
O ×2 at 0.7271 0.5522 0.2810; neighbours 1 V at 1.71 Å, 2 Mn at 2.09–2.27 Å
O ×2 at 0.5885 0.6808 0.5338; neighbours 1 V at 1.69 Å, 2 Mn at 2.10–2.29 Å
O ×2 at 0.3821 0.8840 0.6126; neighbours 1 V at 1.70 Å, 2 Mn at 2.07–2.36 Å
O ×2 at 0.2128 0.0105 0.7396; neighbours 2 V at 1.87–1.99 Å, 2 Mn at 2.14–2.18 Å
O ×2 at 0.4868 0.8183 0.7831; neighbours 1 V at 1.68 Å, 2 Mn at 2.06–2.38 Å
O ×2 at 0.2909 0.0041 0.8665; neighbours 1 V at 1.66 Å, 2 Mn at 2.10–2.44 Å
O ×2 at 0.0657 0.1680 0.9657; neighbours 1 V at 1.70 Å, 2 Mn at 2.16 Å
O ×2 at 0.1353 0.1315 0.1115; neighbours 1 V at 1.70 Å, 2 Mn at 2.10–2.30 Å
O ×2 at 0.3397 0.9336 0.0311; neighbours 1 V at 1.70 Å, 2 Mn at 2.10–2.21 Å
O ×2 at 0.3167 0.4639 0.2837; neighbours 1 V at 1.70 Å, 2 Mn at 2.15–2.17 Å
O ×2 at 0.1143 0.6130 0.3960; neighbours 1 V at 1.71 Å, 2 Mn at 2.12 Å
O ×2 at 0.1845 0.5777 0.5379; neighbours 1 V at 1.70 Å, 2 Mn at 2.16–2.19 Å
O ×2 at 0.7611 0.9391 0.7128; neighbours 1 V at 1.67 Å, 2 Mn at 2.07–2.49 Å
O ×2 at 0.9599 0.7272 0.6391; neighbours 1 V at 1.68 Å, 2 Mn at 2.08–2.25 Å
O ×2 at 0.0288 0.7430 0.7635; neighbours 2 V at 1.87–1.99 Å, 2 Mn at 2.11–2.23 Å
Volume 270.8 Å³ per formula unit, formation energy −2.249 eV/atom

MnV2O8
Space group Pnma (No. 62), 44 atoms in the conventional cell
Cell: a = 5.855 Å, b = 12.156 Å, c = 8.879 Å
Mn ×4 at 0.2942 0.7500 0.0399; neighbours 4 O at 1.57–1.77 Å
V ×8 at 0.7552 0.9938 0.8375; neighbours 4 O at 1.59–1.78 Å
O ×8 at 0.7517 0.1386 0.8358; neighbours 1 V at 1.76 Å, 1 Mn at 1.77 Å
O ×8 at 0.7657 0.9505 0.0068; neighbours 1 V at 1.59 Å
O ×8 at 0.4981 0.9421 0.7596; neighbours 2 V at 1.77 Å
O ×4 at 0.1109 0.7500 0.9105; neighbours 1 Mn at 1.57 Å
O ×4 at 0.5506 0.7500 0.9873; neighbours 1 Mn at 1.57 Å
Volume 158.0 Å³ per formula unit, formation energy −1.803 eV/atom

Mn2V2O7
Space group P1 (No. 1), 11 atoms in the conventional cell
Cell: a = 5.025 Å, b = 5.241 Å, c = 5.482 Å, α = 108.98 °, β = 95.43 °, γ = 97.33 °
Mn ×1 at 0.0131 0.8337 0.1708; neighbours 6 O at 1.90–2.28 Å
Mn ×1 at 0.0138 0.1630 0.7776; neighbours 5 O at 2.04–2.21 Å
V ×1 at 0.6174 0.2492 0.2321; neighbours 5 O at 1.67–2.04 Å
V ×1 at 0.3938 0.7243 0.7469; neighbours 5 O at 1.67–2.37 Å
O ×1 at 0.2300 0.8506 0.5409; neighbours 1 V at 1.69 Å, 2 Mn at 2.18–2.21 Å
O ×1 at 0.7485 0.5208 0.1597; neighbours 1 V at 1.67 Å, 1 Mn at 1.96 Å
O ×1 at 0.8468 0.0995 0.4041; neighbours 1 V at 1.83 Å, 2 Mn at 1.90–2.04 Å
O ×1 at 0.1674 0.5719 0.9133; neighbours 1 V at 1.79 Å, 2 Mn at 1.92–2.04 Å
O ×1 at 0.5030 0.4469 0.5623; neighbours 2 V at 1.67–1.95 Å
O ×1 at 0.7053 0.9558 0.9145; neighbours 2 V at 1.81–2.04 Å, 2 Mn at 2.11–2.28 Å
O ×1 at 0.2608 0.0843 0.0779; neighbours 2 V at 1.87–2.37 Å, 2 Mn at 1.92–2.15 Å
Volume 134.0 Å³ per formula unit, formation energy −2.297 eV/atom

MnV8O24
Space group P2_1 (No. 4), 66 atoms in the conventional cell
Cell: a = 10.602 Å, b = 7.937 Å, c = 10.775 Å, β = 92.24 °
Mn ×2 at 0.6309 0.1398 0.5835; neighbours 4 O at 1.57–1.89 Å
V ×2 at 0.8315 0.5414 0.8590; neighbours 5 O at 1.57–2.08 Å
V ×2 at 0.6707 0.4662 0.1375; neighbours 6 O at 1.57–2.67 Å
V ×2 at 0.7710 0.9754 0.8415; neighbours 4 O at 1.66–1.80 Å
V ×2 at 0.7301 0.0330 0.1646; neighbours 4 O at 1.58–1.82 Å
V ×2 at 0.9546 0.7315 0.1379; neighbours 6 O at 1.57–2.43 Å
V ×2 at 0.5454 0.2833 0.8699; neighbours 6 O at 1.66–2.19 Å
V ×2 at 0.0590 0.8440 0.8512; neighbours 6 O at 1.57–2.51 Å
V ×2 at 0.4411 0.1646 0.1406; neighbours 6 O at 1.58–2.41 Å
O ×2 at 0.2696 0.1999 0.5227; neighbours 1 O at 1.21 Å
O ×2 at 0.2889 0.7756 0.4847; neighbours 1 Mn at 1.57 Å
O ×2 at 0.8372 0.5467 0.1146; neighbours 3 V at 1.90–1.98 Å
O ×2 at 0.6690 0.4650 0.8901; neighbours 4 V at 1.87–2.67 Å
O ×2 at 0.0663 0.5260 0.1252; neighbours 3 V at 1.79–2.02 Å
O ×2 at 0.4351 0.4816 0.8688; neighbours 3 V at 1.82–1.96 Å
O ×2 at 0.8292 0.8877 0.0962; neighbours 2 V at 1.74–1.86 Å
O ×2 at 0.6770 0.1054 0.9156; neighbours 2 V at 1.66–2.03 Å
O ×2 at 0.0333 0.2549 0.7176; neighbours 1 V at 1.57 Å
O ×2 at 0.4430 0.7359 0.2791; neighbours 1 V at 1.66 Å, 1 Mn at 1.87 Å
O ×2 at 0.1717 0.2658 0.4879; neighbours 1 O at 1.21 Å
O ×2 at 0.4612 0.5153 0.4889; neighbours 1 Mn at 1.57 Å
O ×2 at 0.2221 0.7476 0.8716; neighbours 3 V at 1.82–2.08 Å
O ×2 at 0.2743 0.2615 0.1271; neighbours 3 V at 1.80–2.08 Å
O ×2 at 0.0850 0.8601 0.0834; neighbours 3 V at 1.79–2.51 Å
O ×2 at 0.4123 0.1411 0.9185; neighbours 3 V at 1.74–2.41 Å
O ×2 at 0.0369 0.8245 0.7066; neighbours 1 V at 1.57 Å
O ×2 at 0.4626 0.1992 0.2838; neighbours 1 V at 1.58 Å
O ×2 at 0.8440 0.5301 0.7147; neighbours 1 V at 1.57 Å
O ×2 at 0.6485 0.4680 0.2807; neighbours 1 V at 1.57 Å
O ×2 at 0.7381 0.0141 0.6922; neighbours 1 V at 1.66 Å, 1 Mn at 1.89 Å
O ×2 at 0.7537 0.0122 0.3091; neighbours 1 V at 1.58 Å
O ×2 at 0.9594 0.6905 0.9150; neighbours 3 V at 1.77–2.43 Å
O ×2 at 0.5432 0.3121 0.0717; neighbours 3 V at 1.78–2.19 Å
Volume 453.0 Å³ per formula unit, formation energy −2.036 eV/atom

MnV3O8
Space group Cm (No. 8), 24 atoms in the conventional cell
Cell: a = 11.780 Å, b = 3.726 Å, c = 6.547 Å, β = 105.91 °
Mn ×2 at 0.2135 0.5000 0.3131; neighbours 6 O at 1.86–2.22 Å
V ×2 at 0.4072 0.0000 0.3008; neighbours 6 O at 1.67–2.07 Å
V ×2 at 0.1004 0.5000 0.7270; neighbours 6 O at 1.61–2.43 Å
V ×2 at 0.2992 0.0000 0.7253; neighbours 6 O at 1.65–2.33 Å
O ×2 at 0.1298 0.0000 0.6896; neighbours 3 V at 1.92–1.94 Å
O ×2 at 0.2425 0.0000 0.3548; neighbours 2 Mn at 1.90 Å, 2 V at 2.06–2.33 Å
O ×2 at 0.3583 0.0000 0.9847; neighbours 2 V at 1.65–1.99 Å
O ×2 at 0.4450 0.0000 0.6284; neighbours 3 V at 1.77–2.07 Å
O ×2 at 0.0538 0.5000 0.3420; neighbours 2 V at 1.67–2.43 Å, 1 Mn at 1.94 Å
O ×2 at 0.1245 0.5000 0.9809; neighbours 1 V at 1.61 Å, 1 Mn at 2.14 Å
O ×2 at 0.2584 0.5000 0.6652; neighbours 3 V at 1.94–2.01 Å, 1 Mn at 2.22 Å
O ×2 at 0.3673 0.5000 0.2883; neighbours 1 Mn at 1.86 Å, 2 V at 1.92 Å
Volume 138.2 Å³ per formula unit, formation energy −2.353 eV/atom